## Relaxed crystal structures (computed, ±0.03 eV/atom)

MgSbOF3
Space group Cm (No. 8), 12 atoms in the conventional cell
Cell: a = 11.082 Å, b = 4.028 Å, c = 3.966 Å, β = 90.13 °
Mg ×2 at 0.4549 0.0000 0.3358; neighbours 4 F at 1.93–2.25 Å, 2 O at 2.10 Å
Sb ×2 at 0.6364 0.5000 0.0032; neighbours 1 O at 1.89 Å, 3 F at 2.04–2.17 Å
O ×2 at 0.5072 0.5000 0.3126; neighbours 1 Sb at 1.89 Å, 2 Mg at 2.10 Å
F ×2 at 0.2807 0.0000 0.3245; neighbours 1 Mg at 1.93 Å, 1 Sb at 2.04 Å
F ×2 at 0.6522 0.0000 0.1997; neighbours 2 Sb at 2.17 Å, 1 Mg at 2.25 Å
F ×2 at 0.4688 0.0000 0.8243; neighbours 2 Mg at 1.94–2.04 Å
Volume 88.5 Å³ per formula unit, formation energy -2.702 eV/atom

---

MgSb2O4F2
Space group P1 (No. 1), 9 atoms in the conventional cell
Cell: a = 4.988 Å, b = 5.127 Å, c = 5.265 Å, α = 112.89 °, β = 98.87 °, γ = 90.36 °
Mg ×1 at 0.4739 0.8399 0.6184; neighbours 2 F at 2.03 Å, 4 O at 2.04–2.10 Å
Sb ×1 at 0.9909 0.0724 0.1332; neighbours 4 O at 1.97–2.25 Å
Sb ×1 at 0.4874 0.4804 0.9802; neighbours 4 O at 1.91–2.00 Å, 2 F at 1.98 Å
O ×1 at 0.7222 0.7471 0.9178; neighbours 2 Sb at 1.95–1.97 Å, 1 Mg at 2.06 Å
O ×1 at 0.7309 0.1977 0.8222; neighbours 2 Sb at 1.91–2.22 Å, 1 Mg at 2.04 Å
O ×1 at 0.2743 0.7616 0.2117; neighbours 2 Sb at 1.94–2.25 Å, 1 Mg at 2.10 Å
O ×1 at 0.2593 0.1269 0.9061; neighbours 2 Sb at 2.00 Å, 1 Mg at 2.10 Å
F ×1 at 0.2780 0.5027 0.6396; neighbours 1 Sb at 1.98 Å, 1 Mg at 2.03 Å
F ×1 at 0.6956 0.5588 0.3582; neighbours 1 Sb at 1.98 Å, 1 Mg at 2.03 Å
Volume 122.2 Å³ per formula unit, formation energy -2.120 eV/atom

---

MgSb2O4F2
Space group P1 (No. 1), 9 atoms in the conventional cell
Cell: a = 5.097 Å, b = 5.361 Å, c = 5.559 Å, α = 92.32 °, β = 115.19 °, γ = 113.33 °
Mg ×1 at 0.1851 0.0955 0.2954; neighbours 2 F at 1.96–1.99 Å, 4 O at 2.04–2.26 Å
Sb ×1 at 0.6714 0.3613 0.9048; neighbours 4 O at 2.01–2.43 Å
Sb ×1 at 0.5519 0.7528 0.3524; neighbours 4 O at 1.87–2.00 Å, 2 F at 2.04 Å
O ×1 at 0.4426 0.9280 0.5673; neighbours 2 Sb at 1.87–2.43 Å, 1 Mg at 2.04 Å
O ×1 at 0.6510 0.4913 0.5654; neighbours 2 Sb at 1.95–2.01 Å, 1 Mg at 2.26 Å
O ×1 at 0.7540 0.7357 0.1283; neighbours 2 Sb at 1.94–2.11 Å, 1 Mg at 2.04 Å
O ×1 at 0.1319 0.4115 0.1110; neighbours 2 Sb at 2.00–2.02 Å, 1 Mg at 2.06 Å
F ×1 at 0.9769 0.1194 0.5219; neighbours 1 Mg at 1.99 Å, 1 Sb at 2.05 Å
F ×1 at 0.3255 0.9370 0.0762; neighbours 1 Mg at 1.96 Å, 1 Sb at 2.04 Å
Volume 122.2 Å³ per formula unit, formation energy -2.097 eV/atom

---

MgSb3O7F
Space group Amm2 (No. 38), 24 atoms in the conventional cell
Cell: a = 3.875 Å, b = 10.977 Å, c = 7.213 Å
Mg ×2 at 0.0000 0.5000 0.1639; neighbours 2 F at 2.15 Å, 3 O at 2.17–2.20 Å
Sb ×2 at 0.5000 0.5000 0.5236; neighbours 6 O at 1.95–2.01 Å
Sb ×4 at 0.5000 0.2917 0.9526; neighbours 5 O at 1.98–2.39 Å
O ×4 at 0.5000 0.3598 0.6903; neighbours 3 Sb at 1.95–2.39 Å
O ×2 at 0.0000 0.5000 0.4683; neighbours 2 Sb at 1.98 Å, 1 Mg at 2.20 Å
O ×4 at 0.0000 0.3299 0.0106; neighbours 2 Sb at 2.03 Å, 1 Mg at 2.17 Å
O ×4 at 0.5000 0.3697 0.3287; neighbours 2 Sb at 1.98–2.01 Å
F ×2 at 0.5000 0.5000 0.0358; neighbours 2 Mg at 2.15 Å
Volume 153.4 Å³ per formula unit, formation energy -1.742 eV/atom

---

MgSb3O7F
Space group Pm (No. 6), 12 atoms in the conventional cell
Cell: a = 6.497 Å, b = 3.950 Å, c = 6.732 Å, β = 114.51 °
Mg ×1 at 0.0550 0.0000 0.3510; neighbours 5 O at 2.01–2.08 Å
Sb ×1 at 0.9769 0.5000 0.9798; neighbours 6 O at 1.92–2.12 Å
Sb ×1 at 0.3215 0.5000 0.7444; neighbours 5 O at 2.03–2.16 Å
Sb ×1 at 0.6523 0.5000 0.2887; neighbours 1 F at 1.98 Å, 4 O at 2.02–2.31 Å
O ×1 at 0.6585 0.5000 0.9473; neighbours 3 Sb at 1.99–2.31 Å
O ×1 at 0.9705 0.5000 0.6924; neighbours 2 Sb at 1.92–2.16 Å
O ×1 at 0.0064 0.0000 0.0317; neighbours 2 Sb at 2.00 Å, 1 Mg at 2.04 Å
O ×1 at 0.2899 0.0000 0.6632; neighbours 1 Mg at 2.02 Å, 2 Sb at 2.04 Å
O ×1 at 0.7203 0.0000 0.3138; neighbours 2 Sb at 2.02 Å, 1 Mg at 2.08 Å
O ×1 at 0.0437 0.5000 0.2944; neighbours 1 Sb at 1.98 Å, 2 Mg at 2.01 Å
O ×1 at 0.3267 0.5000 0.0486; neighbours 3 Sb at 2.03–2.12 Å
F ×1 at 0.4992 0.5000 0.4885; neighbours 1 Sb at 1.98 Å
Volume 157.2 Å³ per formula unit, formation energy -1.738 eV/atom

---

MgSiO6F6
Space group P2_1/c (No. 14), 28 atoms in the conventional cell
Cell: a = 6.663 Å, b = 9.010 Å, c = 7.285 Å, β = 122.76 °
Mg ×2 at 0.0000 0.5000 0.5000; neighbours 2 F at 1.86 Å, 4 O at 2.26–2.33 Å
Si ×2 at 0.5000 0.0000 0.0000; neighbours 6 F at 1.64–1.77 Å
O ×4 at 0.0218 0.7096 0.6801; neighbours 1 O at 1.28 Å, 1 Mg at 2.26 Å
O ×4 at 0.1293 0.1925 0.4445; neighbours 2 O at 1.24–1.28 Å
O ×4 at 0.8331 0.5892 0.1463; neighbours 1 O at 1.24 Å, 1 Mg at 2.33 Å
F ×4 at 0.4966 0.3178 0.4980; neighbours 1 Si at 1.64 Å
F ×4 at 0.2474 0.5018 0.2562; neighbours 1 Si at 1.66 Å
F ×4 at 0.3279 0.5027 0.6184; neighbours 1 Si at 1.77 Å, 1 Mg at 1.86 Å
Volume 183.9 Å³ per formula unit, formation energy -1.722 eV/atom

---

Mg10Si3O14F4
Space group Pnnm (No. 58), 62 atoms in the conventional cell
Cell: a = 5.009 Å, b = 13.882 Å, c = 8.592 Å
Mg ×4 at 0.6642 0.3292 0.5000; neighbours 2 F at 1.93 Å, 4 O at 2.03–2.18 Å
Mg ×8 at 0.6519 0.1758 0.1800; neighbours 2 F at 1.92–1.95 Å, 4 O at 2.03–2.18 Å
Mg ×4 at 0.0000 0.0000 0.1832; neighbours 6 O at 2.04–2.16 Å
Mg ×4 at 0.0000 0.5000 0.1538; neighbours 6 O at 2.02–2.13 Å
Si ×2 at 0.0000 0.5000 0.5000; neighbours 6 O at 1.77–1.90 Å
Si ×4 at 0.9914 0.1243 0.5000; neighbours 4 O at 1.61–1.66 Å
O ×8 at 0.8290 0.0902 0.3414; neighbours 1 Si at 1.66 Å, 3 Mg at 2.03–2.07 Å
O ×4 at 0.9928 0.2438 0.5000; neighbours 1 Si at 1.66 Å, 3 Mg at 2.03–2.07 Å
O ×4 at 0.2879 0.0796 0.5000; neighbours 1 Si at 1.61 Å, 2 Mg at 2.02 Å
O ×8 at 0.8538 0.4267 0.3541; neighbours 1 Si at 1.77 Å, 4 Mg at 2.07–2.13 Å
O ×4 at 0.6927 0.5806 0.5000; neighbours 1 Si at 1.90 Å, 5 Mg at 2.16–2.18 Å
F ×8 at 0.4930 0.2577 0.3351; neighbours 3 Mg at 1.92–1.95 Å
Volume 298.7 Å³ per formula unit, formation energy -3.327 eV/atom

---

Mg5Si2O8F2
Space group P2_1/c (No. 14), 34 atoms in the conventional cell
Cell: a = 7.750 Å, b = 4.708 Å, c = 10.190 Å, β = 109.20 °
Mg ×4 at 0.9202 0.4924 0.1125; neighbours 4 O at 1.98–2.15 Å, 2 F at 1.98–2.01 Å
Mg ×4 at 0.6987 0.0083 0.8284; neighbours 1 F at 2.01 Å, 5 O at 2.03–2.19 Å
Mg ×2 at 0.5000 0.5000 0.0000; neighbours 6 O at 2.08–2.10 Å
Si ×4 at 0.2959 0.0768 0.8555; neighbours 4 O at 1.61–1.64 Å
O ×4 at 0.7079 0.7782 0.9991; neighbours 1 Si at 1.64 Å, 3 Mg at 2.03–2.15 Å
O ×4 at 0.1237 0.2687 0.2395; neighbours 1 Si at 1.63 Å, 3 Mg at 1.98–2.17 Å
O ×4 at 0.4742 0.2254 0.8322; neighbours 1 Si at 1.63 Å, 3 Mg at 2.03–2.19 Å
O ×4 at 0.2933 0.7351 0.8546; neighbours 1 Si at 1.61 Å, 3 Mg at 2.09–2.17 Å
F ×4 at 0.8944 0.2770 0.9399; neighbours 3 Mg at 1.98–2.01 Å
Volume 175.6 Å³ per formula unit, formation energy -3.365 eV/atom